Crystal structures (calculated, ±0.03 eV per atom)

### Sn
Space group Im-3m (No. 229), 2 atoms in the conventional cell
Cell: a = 3.733 Å
Sn ×2 at 0.0000 0.0000 0.0000
Volume 26.0 Å³ per formula unit, formation energy 0.08 eV per formula unit
Same arrangement of atoms: Na, K, Tl, Sb

---

### Na6Cr2C4SO16
Space group Fddd (No. 70), 232 atoms in the conventional cell, origin choice 2
Cell: a = 13.612 Å, b = 13.738 Å, c = 14.367 Å
Na ×16 at 0.8750 0.0905 0.3750
Na ×16 at 0.1250 0.6250 0.9156
Na ×16 at 0.0941 0.8750 0.3750
Cr ×16 at 0.0000 0.0000 0.0000
C ×32 at 0.2826 0.7808 0.2739
S ×8 at 0.8750 0.8750 0.3750
O ×32 at 0.1044 0.0223 0.2843
O ×32 at 0.7691 0.2181 0.3372
O ×32 at 0.2223 0.8531 0.2650
O ×32 at 0.9377 0.8127 0.3157
Volume 335.8 Å³ per formula unit, formation energy −55.53 eV per formula unit